## Relaxed crystal structures (computed, ±0.03 eV per atom)

### Eu3Ti2O7
Space group I4/mmm (No. 139), 24 atoms in the conventional cell
Cell: a = 3.881 Å, c = 20.127 Å
Eu ×4; neighbours 9 O at 2.43–2.75 Å
Eu ×2; neighbours 12 O at 2.74 Å
Ti ×4; neighbours 6 O at 1.94–1.97 Å
O ×8; neighbours 2 Ti at 1.94 Å, 4 Eu at 2.62–2.75 Å
O ×4; neighbours 1 Ti at 1.95 Å, 5 Eu at 2.43–2.75 Å
O ×2; neighbours 2 Ti at 1.97 Å, 4 Eu at 2.74 Å
Volume 151.6 Å³ per formula unit, formation energy −41.20 eV per formula unit

---

### Eu2TiO4
Space group I4/mmm (No. 139), 14 atoms in the conventional cell
Cell: a = 3.868 Å, c = 12.425 Å
Eu ×4; neighbours 9 O at 2.43–2.74 Å
Ti ×2; neighbours 6 O at 1.93–1.98 Å
O ×4; neighbours 1 Ti at 1.98 Å, 5 Eu at 2.43–2.74 Å
O ×4; neighbours 2 Ti at 1.93 Å, 4 Eu at 2.64 Å
Volume 92.9 Å³ per formula unit, formation energy −23.78 eV per formula unit

---

### EuTiO14
Space group P1 (No. 1), 32 atoms in the conventional cell
Cell: a = 8.246 Å, b = 8.329 Å, c = 8.783 Å, α = 115.28 °, β = 115.69 °, γ = 94.81 °
Eu ×1; neighbours 10 O at 2.07–3.20 Å
Eu ×1; neighbours 7 O at 2.07–2.87 Å
Ti ×1; neighbours 6 O at 1.69–2.24 Å
Ti ×1; neighbours 8 O at 1.81–2.80 Å
O ×1; neighbours 1 O at 1.34 Å, 1 Eu at 2.44 Å
O ×1; neighbours 1 Ti at 1.69 Å, 1 Eu at 2.30 Å
O ×1; neighbours 2 Eu at 2.36–2.39 Å
O ×1; neighbours 2 Eu at 2.07 Å
O ×1; neighbours 1 O at 1.21 Å
O ×1; neighbours 1 O at 1.33 Å, 1 Eu at 2.28 Å
O ×1; neighbours 1 O at 1.21 Å
O ×1; neighbours 1 O at 1.20 Å, 1 Eu at 2.80 Å
O ×1; neighbours 2 O at 1.33 Å, 1 Eu at 3.20 Å
O ×1; neighbours 1 O at 1.20 Å
O ×1; neighbours 1 O at 1.47 Å, 2 Ti at 1.92–2.80 Å, 1 Eu at 2.47 Å
O ×1; neighbours 1 O at 1.34 Å, 1 Ti at 2.15 Å, 1 Eu at 2.87 Å
O ×1; neighbours 1 O at 1.21 Å, 1 Eu at 2.92 Å
O ×1; neighbours 2 O at 1.35–1.45 Å
O ×1; neighbours 2 O at 1.35–1.46 Å
O ×1; neighbours 1 O at 1.32 Å, 1 Ti at 2.03 Å, 1 Eu at 2.66 Å
O ×1; neighbours 1 O at 1.33 Å, 1 Ti at 2.07 Å, 1 Eu at 2.48 Å
O ×1; neighbours 1 O at 1.33 Å, 1 Eu at 2.52 Å
O ×1; neighbours 1 O at 1.29 Å, 1 Ti at 2.08 Å
O ×1; neighbours 1 O at 1.34 Å, 1 Ti at 2.16 Å, 1 Eu at 2.55 Å
O ×1; neighbours 1 O at 1.20 Å, 1 Eu at 2.79 Å
O ×1; neighbours 1 O at 1.29 Å, 1 Ti at 2.24 Å
O ×1; neighbours 1 O at 1.45 Å, 1 Ti at 1.90 Å
O ×1; neighbours 1 O at 1.32 Å, 1 Ti at 1.99 Å
O ×1; neighbours 1 O at 1.47 Å, 2 Ti at 1.97–2.01 Å
O ×1; neighbours 1 O at 1.20 Å
O ×1; neighbours 1 O at 1.21 Å
O ×1; neighbours 1 O at 1.46 Å, 1 Ti at 1.81 Å
Volume 232.0 Å³ per formula unit, formation energy −12.15 eV per formula unit

---

### Eu2ZrTiO6
Space group Fm-3m (No. 225), 40 atoms in the conventional cell
Cell: a = 8.003 Å
Eu ×8; neighbours 12 O at 2.83 Å
Zr ×4; neighbours 6 O at 2.06 Å
Ti ×4; neighbours 6 O at 1.94 Å
O ×24; neighbours 1 Ti at 1.94 Å, 1 Zr at 2.06 Å, 4 Eu at 2.83 Å
Volume 128.1 Å³ per formula unit, formation energy −35.35 eV per formula unit